Relaxed crystal structures (calculated, from a machine-learned potential, ±0.05 eV/atom)

LiMn2OF3
Space group R-3m (No. 166), 42 atoms in the conventional cell
Cell: a = 6.179 Å, c = 15.523 Å
Li ×6 at 0.0000 0.0000 0.6469; neighbours 1 O at 1.97 Å, 3 F at 2.01 Å
Mn ×3 at 0.3333 0.6667 0.6667; neighbours 6 F at 2.11 Å
Mn ×9 at 0.1667 0.8333 0.8333; neighbours 2 O at 2.01 Å, 4 F at 2.26 Å
O ×6 at 0.0000 0.0000 0.7736; neighbours 1 Li at 1.97 Å, 3 Mn at 2.01 Å
F ×18 at 0.4969 0.9938 0.7423; neighbours 1 Li at 2.01 Å, 3 Mn at 2.11–2.26 Å
Volume 85.5 Å³ per formula unit, formation energy -2.658 eV/atom
Same arrangement of atoms: LiCo2OF3

---

Ce3Pt4Al6
Space group Pnma (No. 62), 52 atoms in the conventional cell
Cell: a = 13.602 Å, b = 4.287 Å, c = 17.367 Å
Ce ×4 at 0.5756 0.7500 0.1513; neighbours 6 Pt at 3.13–3.86 Å, 10 Al at 3.29–3.65 Å, 5 Ce at 3.88–4.42 Å
Ce ×4 at 0.8006 0.7500 0.9678; neighbours 10 Al at 3.22–3.56 Å, 8 Pt at 3.30–3.97 Å, 4 Ce at 4.04–4.42 Å
Ce ×4 at 0.8700 0.7500 0.1938; neighbours 6 Pt at 3.03–3.82 Å, 8 Al at 3.08–3.17 Å, 5 Ce at 3.88–4.29 Å
Al ×4 at 0.5290 0.7500 0.4326; neighbours 4 Pt at 2.48–2.54 Å, 4 Ce at 3.08–3.56 Å
Al ×4 at 0.5553 0.7500 0.9555; neighbours 4 Pt at 2.50–2.52 Å, 4 Ce at 3.34–3.41 Å
Al ×4 at 0.7510 0.7500 0.6054; neighbours 2 Pt at 2.41–2.51 Å, 1 Al at 2.89 Å, 6 Ce at 3.11–3.29 Å
Al ×4 at 0.7698 0.7500 0.7712; neighbours 3 Pt at 2.56–2.59 Å, 2 Al at 2.64–2.89 Å, 5 Ce at 3.16–3.65 Å
Al ×4 at 0.8287 0.7500 0.3689; neighbours 4 Pt at 2.50–2.62 Å, 4 Ce at 3.09–3.38 Å
Al ×4 at 0.9584 0.7500 0.8078; neighbours 4 Pt at 2.59–2.72 Å, 1 Al at 2.64 Å, 5 Ce at 3.17–3.51 Å
Pt ×4 at 0.5712 0.7500 0.5717; neighbours 5 Al at 2.48–2.59 Å, 5 Ce at 3.12–3.74 Å
Pt ×4 at 0.5865 0.7500 0.8124; neighbours 5 Al at 2.52–2.72 Å, 5 Ce at 3.03–3.97 Å
Pt ×4 at 0.6501 0.7500 0.3218; neighbours 6 Al at 2.53–2.61 Å, 5 Ce at 3.13–3.82 Å
Pt ×4 at 0.8767 0.7500 0.5077; neighbours 5 Al at 2.41–2.51 Å, 5 Ce at 3.30–3.86 Å
Volume 253.2 Å³ per formula unit, formation energy -1.041 eV/atom

---

TaNiGe
Space group Pnma (No. 62), 12 atoms in the conventional cell
Cell: a = 6.248 Å, b = 3.756 Å, c = 7.138 Å
Ta ×4 at 0.5164 0.7500 0.3220; neighbours 6 Ge at 2.67–3.45 Å, 6 Ni at 2.82–2.95 Å, 6 Ta at 3.17–3.76 Å
Ni ×4 at 0.8397 0.2500 0.4288; neighbours 4 Ge at 2.33–2.39 Å, 6 Ta at 2.82–2.95 Å, 2 Ni at 2.93 Å
Ge ×4 at 0.7186 0.2500 0.1147; neighbours 4 Ni at 2.33–2.39 Å, 6 Ta at 2.67–3.45 Å
Volume 41.9 Å³ per formula unit, formation energy -0.532 eV/atom

---

Na3Cd4H10P6Cl3O24
Space group Cm (No. 8), 100 atoms in the conventional cell
Cell: a = 7.867 Å, b = 14.494 Å, c = 11.232 Å, β = 109.79 °
Na ×2 at 0.8717 0.0000 0.1325; neighbours 6 O at 2.30–2.92 Å, 1 Cl at 2.81 Å
Na ×2 at 0.2586 0.5000 0.4716; neighbours 4 O at 2.38–2.40 Å, 2 Cl at 2.76 Å
Na ×2 at 0.7885 0.5000 0.5313; neighbours 4 O at 2.34–2.38 Å, 2 Cl at 2.79–2.82 Å
Cd ×4 at 0.0872 0.1408 0.8279; neighbours 4 O at 2.25–2.27 Å, 2 Cl at 2.58–2.79 Å
Cd ×4 at 0.7743 0.3566 0.1739; neighbours 4 O at 2.22–2.27 Å, 2 Cl at 2.63–2.81 Å
P ×4 at 0.0494 0.3270 0.9964; neighbours 4 O at 1.52–1.59 Å
P ×4 at 0.1230 0.3313 0.6688; neighbours 4 O at 1.50–1.57 Å
P ×4 at 0.9676 0.1657 0.3359; neighbours 4 O at 1.50–1.58 Å
H ×4 at 0.1830 0.3735 0.2462; neighbours 1 O at 1.00 Å
H ×4 at 0.2455 0.3807 0.9156; neighbours 1 O at 0.99 Å
H ×4 at 0.0923 0.1681 0.5417; neighbours 1 O at 1.00 Å
H ×4 at 0.0686 0.3306 0.4658; neighbours 1 O at 0.99 Å
H ×4 at 0.9240 0.3751 0.7514; neighbours 1 O at 1.00 Å
Cl ×2 at 0.8999 0.5000 0.3209; neighbours 2 Cd at 2.63 Å, 2 Na at 2.76–2.79 Å
Cl ×2 at 0.1213 0.0000 0.0033; neighbours 4 Cd at 2.79–2.81 Å, 1 Na at 2.81 Å
Cl ×2 at 0.5674 0.5000 0.6831; neighbours 2 Cd at 2.58 Å, 2 Na at 2.76–2.82 Å
O ×4 at 0.2101 0.3911 0.9909; neighbours 1 H at 0.99 Å, 1 P at 1.59 Å, 1 Na at 2.30 Å
O ×4 at 0.2886 0.3895 0.3234; neighbours 1 H at 1.00 Å, 1 P at 1.58 Å, 2 Na at 2.38–2.92 Å
O ×4 at 0.1134 0.2265 0.0006; neighbours 1 P at 1.54 Å, 2 Cd at 2.25–2.27 Å
O ×4 at 0.2856 0.3598 0.7783; neighbours 1 P at 1.50 Å, 1 Cd at 2.25 Å
O ×4 at 0.0217 0.3543 0.1189; neighbours 1 P at 1.52 Å, 1 Cd at 2.23 Å
O ×4 at 0.0353 0.1307 0.2349; neighbours 1 P at 1.50 Å, 1 Cd at 2.22 Å, 1 Na at 2.36 Å
O ×4 at 0.1457 0.3645 0.5418; neighbours 1 H at 0.99 Å, 1 P at 1.57 Å, 1 Na at 2.40 Å
O ×4 at 0.1000 0.1326 0.4676; neighbours 1 H at 1.00 Å, 1 P at 1.57 Å, 1 Na at 2.38 Å
O ×4 at 0.0789 0.2296 0.6598; neighbours 1 P at 1.51 Å, 1 Cd at 2.27 Å
O ×4 at 0.9360 0.2680 0.3399; neighbours 1 P at 1.51 Å, 1 Cd at 2.27 Å
O ×4 at 0.9553 0.3885 0.6737; neighbours 1 H at 1.00 Å, 1 P at 1.57 Å, 1 Na at 2.34 Å
O ×4 at 0.8885 0.3454 0.8782; neighbours 1 P at 1.52 Å, 1 Cd at 2.25 Å
Volume 602.5 Å³ per formula unit, formation energy -1.942 eV/atom

---

K2Ge2O5
Space group Cc (No. 9), 108 atoms in the conventional cell
Cell: a = 16.817 Å, b = 11.535 Å, c = 10.236 Å, β = 116.32 °
K ×4 at 0.1582 0.5303 0.0400; neighbours 6 O at 2.66–3.32 Å
K ×4 at 0.1995 0.7651 0.2155; neighbours 6 O at 2.57–2.77 Å
K ×4 at 0.0606 0.7780 0.3774; neighbours 9 O at 2.73–3.48 Å
K ×4 at 0.8588 0.2423 0.0667; neighbours 9 O at 2.68–3.51 Å
K ×4 at 0.9095 0.2299 0.4733; neighbours 7 O at 2.68–3.47 Å
K ×4 at 0.7227 0.5153 0.4839; neighbours 7 O at 2.59–3.11 Å
Ge ×4 at 0.3934 0.4832 0.2756; neighbours 4 O at 1.68–1.78 Å
Ge ×4 at 0.1166 0.2720 0.2651; neighbours 4 O at 1.68–1.78 Å
Ge ×4 at 0.5234 0.5224 0.1233; neighbours 4 O at 1.67–1.78 Å
Ge ×4 at 0.9975 0.5215 0.1778; neighbours 4 O at 1.69–1.79 Å
Ge ×4 at 0.8749 0.5172 0.3351; neighbours 4 O at 1.68–1.78 Å
Ge ×4 at 0.7738 0.7494 0.1726; neighbours 4 O at 1.68–1.78 Å
O ×4 at 0.4233 0.4822 0.1293; neighbours 2 Ge at 1.77 Å, 3 K at 2.87–3.48 Å
O ×4 at 0.9959 0.9957 0.4351; neighbours 2 Ge at 1.78 Å, 2 K at 2.90–3.17 Å
O ×4 at 0.3179 0.5885 0.2456; neighbours 1 Ge at 1.68 Å, 4 K at 2.66–2.84 Å
O ×4 at 0.1734 0.3114 0.1604; neighbours 2 Ge at 1.78 Å, 2 K at 2.77–2.86 Å
O ×4 at 0.1814 0.2374 0.4400; neighbours 1 Ge at 1.68 Å, 4 K at 2.64–2.96 Å
O ×4 at 0.0558 0.6286 0.1474; neighbours 1 Ge at 1.69 Å, 4 K at 2.67–2.89 Å
O ×4 at 0.0334 0.1753 0.1471; neighbours 2 Ge at 1.78 Å, 2 K at 2.78–3.04 Å
O ×4 at 0.0560 0.3966 0.2645; neighbours 2 Ge at 1.75 Å, 2 K at 2.71–3.51 Å
O ×4 at 0.9027 0.4738 0.0235; neighbours 2 Ge at 1.76 Å, 3 K at 2.86–3.47 Å
O ×4 at 0.9635 0.5771 0.3080; neighbours 2 Ge at 1.77 Å, 2 K at 2.74–3.32 Å
O ×4 at 0.8632 0.8378 0.2899; neighbours 2 Ge at 1.77 Å, 2 K at 3.01–3.11 Å
O ×4 at 0.8419 0.3864 0.2577; neighbours 1 Ge at 1.68 Å, 4 K at 2.64–2.86 Å
O ×4 at 0.7607 0.7268 0.0019; neighbours 1 Ge at 1.68 Å, 4 K at 2.64–3.02 Å
O ×4 at 0.7882 0.6215 0.2753; neighbours 2 Ge at 1.77 Å, 3 K at 3.06–3.11 Å
O ×4 at 0.6093 0.4397 0.2317; neighbours 1 Ge at 1.67 Å, 3 K at 2.57–2.73 Å
Volume 148.3 Å³ per formula unit, formation energy -2.054 eV/atom

---

Tm5Ge4
Space group Pnma (No. 62), 36 atoms in the conventional cell
Cell: a = 7.478 Å, b = 14.402 Å, c = 7.545 Å
Tm ×8 at 0.1205 0.1176 0.6608; neighbours 6 Ge at 2.82–2.97 Å, 11 Tm at 3.37–4.54 Å
Tm ×8 at 0.9684 0.0999 0.1772; neighbours 7 Ge at 2.92–3.57 Å, 11 Tm at 3.43–4.39 Å
Tm ×4 at 0.2861 0.2500 0.9990; neighbours 6 Ge at 2.89–3.04 Å, 8 Tm at 3.37–3.54 Å
Ge ×8 at 0.2197 0.9556 0.4698; neighbours 8 Tm at 2.82–3.57 Å
Ge ×4 at 0.9175 0.2500 0.8829; neighbours 1 Ge at 2.70 Å, 8 Tm at 2.89–3.12 Å
Ge ×4 at 0.1637 0.2500 0.3626; neighbours 1 Ge at 2.70 Å, 8 Tm at 2.89–3.16 Å
Volume 203.1 Å³ per formula unit, formation energy -0.953 eV/atom

* * *

### Ba5Re3BrO15
Space group P6_3cm (No. 185), 48 atoms in the conventional cell
Cell: a = 10.912 Å, c = 7.755 Å
Ba ×6 at 0.2658 0.2658 0.2440; neighbours 9 O at 2.71–3.24 Å, 2 Br at 3.42–3.56 Å
Ba ×4 at 0.6667 0.3333 0.5041; neighbours 9 O at 2.70–2.75 Å
Re ×6 at 0.6081 0.0000 0.7985; neighbours 5 O at 1.74–1.84 Å
Br ×2 at 0.0000 0.0000 0.4773; neighbours 6 Ba at 3.42–3.56 Å
O ×12 at 0.5523 0.4212 0.2587; neighbours 1 Re at 1.84 Å, 3 Ba at 2.70–2.75 Å
O ×12 at 0.8676 0.2571 0.4391; neighbours 1 Re at 1.82 Å, 3 Ba at 2.75–2.86 Å
O ×6 at 0.2977 0.2977 0.6179; neighbours 1 Re at 1.74 Å, 3 Ba at 2.92–3.24 Å
Volume 399.9 Å³ per formula unit, formation energy -2.512 eV/atom

---

### CsCu3MnSe4
Space group P-43m (No. 215), 9 atoms in the conventional cell
Cell: a = 6.201 Å
Cs ×1 at 0.0000 0.0000 0.0000; neighbours 4 Se at 3.08 Å
Mn ×1 at 0.5000 0.5000 0.5000; neighbours 4 Se at 2.29 Å
Cu ×3 at 0.5000 0.0000 0.5000; neighbours 4 Se at 2.58 Å
Se ×4 at 0.7129 0.7129 0.7129; neighbours 1 Mn at 2.29 Å, 3 Cu at 2.58 Å, 1 Cs at 3.08 Å
Volume 238.5 Å³ per formula unit, formation energy -0.379 eV/atom

---

### HoTlTe2
Space group R-3m (No. 166), 12 atoms in the conventional cell
Cell: a = 4.379 Å, c = 24.099 Å
Ho ×3 at 0.0000 0.0000 0.0000; neighbours 6 Te at 3.06 Å, 6 Ho at 4.38 Å
Tl ×3 at 0.3333 0.6667 0.1667; neighbours 6 Te at 3.41 Å
Te ×6 at 0.6667 0.3333 0.0714; neighbours 3 Ho at 3.06 Å, 3 Tl at 3.41 Å
Volume 133.4 Å³ per formula unit, formation energy -1.190 eV/atom

---

### Ba3Y2I12
Space group P4/mbm (No. 127), 34 atoms in the conventional cell
Cell: a = 12.907 Å, c = 7.884 Å
Ba ×2 at 0.0000 0.0000 0.0000; neighbours 8 I at 3.52 Å
Ba ×4 at 0.6837 0.1837 0.5000; neighbours 12 I at 3.82–3.94 Å
Y ×4 at 0.3620 0.1380 0.0000; neighbours 7 I at 3.05–3.17 Å
I ×4 at 0.5000 0.0000 0.2439; neighbours 2 Y at 3.17 Å, 2 Ba at 3.91 Å
I ×16 at 0.2107 0.0585 0.2675; neighbours 1 Y at 3.05 Å, 3 Ba at 3.52–3.87 Å
I ×4 at 0.6920 0.1920 0.0000; neighbours 1 Y at 3.10 Å, 2 Ba at 3.94 Å
Volume 656.6 Å³ per formula unit, formation energy -1.811 eV/atom

---

### LiCr4GaS8
Space group F-43m (No. 216), 56 atoms in the conventional cell
Cell: a = 9.953 Å
Li ×4 at 0.0000 0.0000 0.0000; neighbours 4 S at 2.32 Å
Cr ×16 at 0.3706 0.8706 0.8706; neighbours 6 S at 2.35–2.45 Å
Ga ×4 at 0.2500 0.7500 0.2500; neighbours 4 S at 2.30 Å
S ×16 at 0.1346 0.6346 0.6346; neighbours 1 Li at 2.32 Å, 3 Cr at 2.35 Å
S ×16 at 0.1165 0.6165 0.1165; neighbours 1 Ga at 2.30 Å, 3 Cr at 2.45 Å
Volume 246.5 Å³ per formula unit, formation energy -1.034 eV/atom

---

### DyNiAl
Space group Amm2 (No. 38), 24 atoms in the conventional cell
Cell: a = 8.436 Å, b = 5.367 Å, c = 9.185 Å
Dy ×4 at 0.2956 0.0000 0.3333; neighbours 5 Ni at 2.93–3.19 Å, 7 Al at 3.11–3.18 Å, 4 Dy at 3.24–3.45 Å
Dy ×4 at 0.1765 0.0000 0.6687; neighbours 4 Dy at 2.98–3.24 Å, 7 Ni at 3.03–3.12 Å, 5 Al at 3.05–3.16 Å
Al ×4 at 0.2383 0.0000 0.9963; neighbours 4 Ni at 2.53–2.67 Å, 2 Al at 2.73 Å, 6 Dy at 3.05–3.16 Å
Al ×4 at 0.5000 0.2455 0.5869; neighbours 2 Ni at 2.62–2.70 Å, 4 Al at 2.64–2.73 Å, 6 Dy at 3.12–3.18 Å
Ni ×2 at 0.5000 0.0000 0.8334; neighbours 6 Al at 2.62–2.70 Å, 6 Dy at 3.12–3.19 Å
Ni ×4 at 0.0000 0.7519 0.4155; neighbours 2 Al at 2.53 Å, 4 Ni at 2.66–2.70 Å, 6 Dy at 2.93–3.07 Å
Ni ×2 at 0.0000 0.0000 0.1651; neighbours 2 Al at 2.54 Å, 4 Ni at 2.66 Å, 6 Dy at 2.93–3.07 Å
Volume 52.0 Å³ per formula unit, formation energy -0.544 eV/atom

---

### Ti2Cu3
Space group I4/mmm (No. 139), 10 atoms in the conventional cell
Cell: a = 3.122 Å, c = 14.155 Å
Ti ×4 at 0.0000 0.0000 0.6049; neighbours 9 Cu at 2.63–2.68 Å, 5 Ti at 2.97–3.12 Å
Cu ×4 at 0.0000 0.0000 0.7942; neighbours 9 Cu at 2.54–3.12 Å, 5 Ti at 2.63–2.68 Å
Cu ×2 at 0.5000 0.5000 0.5000; neighbours 8 Ti at 2.66 Å, 6 Cu at 2.91–3.12 Å
Volume 69.0 Å³ per formula unit, formation energy -0.044 eV/atom

---

### Ca7IrN6
Space group Cc (No. 9), 56 atoms in the conventional cell
Cell: a = 16.827 Å, b = 6.345 Å, c = 11.753 Å, β = 133.87 °
Ca ×4 at 0.2497 0.0264 0.0461; neighbours 4 N at 2.41–2.53 Å
Ca ×4 at 0.2498 0.4775 0.9543; neighbours 4 N at 2.42–2.56 Å
Ca ×4 at 0.3812 0.3833 0.8534; neighbours 5 N at 2.30–2.68 Å
Ca ×4 at 0.3795 0.1241 0.4131; neighbours 5 N at 2.36–2.66 Å
Ca ×4 at 0.1215 0.6226 0.0908; neighbours 5 N at 2.32–2.65 Å
Ca ×4 at 0.1183 0.8805 0.6464; neighbours 5 N at 2.33–2.67 Å
Ca ×4 at 0.4999 0.7307 0.7483; neighbours 4 N at 2.38–2.60 Å
Ir ×4 at 0.4997 0.2279 0.7525; neighbours 4 N at 1.89–2.09 Å
N ×4 at 0.5583 0.4455 0.9240; neighbours 1 Ir at 2.05 Å, 5 Ca at 2.33–2.51 Å
N ×4 at 0.5573 0.0578 0.6854; neighbours 1 Ir at 1.95 Å, 5 Ca at 2.32–2.60 Å
N ×4 at 0.4408 0.0537 0.8097; neighbours 1 Ir at 1.89 Å, 5 Ca at 2.36–2.59 Å
N ×4 at 0.4437 0.4436 0.5751; neighbours 1 Ir at 2.09 Å, 5 Ca at 2.30–2.55 Å
N ×4 at 0.2517 0.6430 0.6514; neighbours 6 Ca at 2.42–2.67 Å
N ×4 at 0.2484 0.8557 0.3498; neighbours 6 Ca at 2.41–2.68 Å
Volume 226.1 Å³ per formula unit, formation energy -0.622 eV/atom